## CoNb2O6 polymorphs (calculated, ±6 kJ/mol)

A) Pbcn, 101.0 Å³ per formula unit, energy above the lowest 0.0 kJ/mol; a = 14.104 Å, b = 5.698 Å, c = 5.026 Å
   Nb: 6 O at 1.80–2.26 Å
   Co: 6 O at 2.07–2.11 Å
   O: 1 to 3 Nb at 1.80–2.26 Å, 0 to 2 Co at 2.07–2.11 Å
B) P2_1/c, 102.6 Å³ per formula unit, energy above the lowest 19.8 kJ/mol; a = 4.738 Å, b = 4.742 Å, c = 10.262 Å, β = 117.2 °
   Nb: 6 O at 1.88–2.12 Å
   Co: 6 O at 2.08–2.11 Å
   O: 2 Nb at 1.88–2.12 Å, 1 Co at 2.08–2.11 Å
C) P1, 102.5 Å³ per formula unit, energy above the lowest 44.6 kJ/mol; a = 5.620 Å, b = 5.620 Å, c = 7.306 Å, α = 72.5 °, β = 72.5 °, γ = 73.4 °
   Nb: 6 O at 1.83–2.21 Å
   Co: 6 O at 2.03–2.12 Å
   O: 1 to 3 Nb at 1.83–2.21 Å, 0 to 2 Co at 2.03–2.12 Å

## CoNb2S4 polymorphs (±7 meV/atom)

a) C2/m, 118.1 Å³ per formula unit, energy above the lowest 36 meV/atom; a = 5.763 Å, b = 3.327 Å, c = 12.489 Å, β = 99.4 °
   Nb (0.258, 0.500, 0.259): 6 S at 2.45–2.55 Å
   Co (0.000, 0.000, 0.000): 6 S at 2.44 Å
   S (0.877, 0.500, 0.123): 3 Co at 2.44 Å, 3 Nb at 2.55 Å
   S (0.364, 0.500, 0.617): 3 Nb at 2.45 Å

b) Pnma, 120.8 Å³ per formula unit, energy above the lowest 0 meV/atom; a = 11.531 Å, b = 3.300 Å, c = 12.700 Å
   Nb (0.074, 0.750, 0.572): 6 S at 2.45–2.79 Å
   Nb (0.040, 0.750, 0.101): 6 S at 2.38–2.58 Å, 1 Co at 2.66 Å
   Co (0.154, 0.750, 0.283): 5 S at 2.33–2.56 Å, 1 Nb at 2.66 Å
   S (0.362, 0.750, 0.936): 3 Nb at 2.45–2.49 Å, 2 Co at 2.56 Å
   S (0.299, 0.750, 0.655): 2 Co at 2.38 Å, 3 Nb at 2.58–2.79 Å
   S (0.113, 0.750, 0.925): 3 Nb at 2.38–2.44 Å
   S (0.952, 0.750, 0.285): 1 Co at 2.33 Å, 3 Nb at 2.47–2.55 Å

c) Pnma, 107.9 Å³ per formula unit, energy above the lowest 46 meV/atom; a = 9.828 Å, b = 3.268 Å, c = 13.436 Å
   Nb (0.141, 0.250, 0.901): 8 S at 2.56–2.67 Å
   Nb (0.479, 0.250, 0.091): 6 S at 2.46–2.64 Å
   Co (0.268, 0.250, 0.670): 6 S at 2.30–2.61 Å
   S (0.378, 0.250, 0.822): 1 Co at 2.30 Å, 3 Nb at 2.46–2.56 Å
   S (0.365, 0.250, 0.254): 2 Co at 2.38 Å, 3 Nb at 2.46–2.57 Å
   S (0.060, 0.250, 0.085): 3 Nb at 2.58 Å, 2 Co at 2.61 Å
   S (0.196, 0.250, 0.505): 1 Co at 2.33 Å, 5 Nb at 2.49–2.67 Å

## CoNi2O4 polymorphs (±1.1 kcal/mol)

A) Fd-3m, 67.4 Å³ per formula unit, relative energy 0.0 kcal/mol; a = 8.137 Å
   Co: 4 O at 1.86 Å
   Ni: 6 O at 1.98 Å
   O: 1 Co at 1.86 Å, 3 Ni at 1.98 Å
B) P-1, 65.2 Å³ per formula unit, relative energy 9.5 kcal/mol; a = 4.817 Å, b = 5.708 Å, c = 9.488 Å, α = 88.9 °, β = 89.2 °, γ = 89.2 °
   Co: 6 O at 1.86–1.99 Å
   Ni: 6 O at 1.88–2.13 Å
   O: 1 to 2 Co at 1.86–1.99 Å, 2 to 4 Ni at 1.88–2.13 Å